## Crystal structure (calculated, from a machine-learned potential, ±0.03 eV/atom)

### Na10Ca6Zr2Si3S9O48
Space group P1 (No. 1), 234 atoms in the conventional cell
Cell: a = 9.134 Å, b = 15.644 Å, c = 22.501 Å, α = 90.53 °, β = 90.07 °, γ = 90.30 °
Na: neighbours 5 to 9 O at 2.21–3.03 Å
Ca: neighbours 6 to 8 O at 2.17–3.12 Å
Zr: neighbours 6 O at 1.91–2.31 Å
Si: neighbours 4 O at 1.59–1.71 Å
S: neighbours 4 O at 1.44–1.52 Å
O: neighbours 0 to 1 Si at 1.59–1.71 Å, 0 to 4 Na at 2.21–3.03 Å, 0 to 2 Ca at 2.17–3.12 Å, 0 to 1 S at 1.44–1.52 Å, 0 to 1 Zr at 1.91–2.31 Å
Volume 1071.7 Å³ per formula unit, formation energy -2.463 eV/atom